## Polymorphs of Li3Bi2P3O12 (computed, from a machine-learned potential, ±3 kcal/mol)

a) C2/c, 252.4 Å³ per formula unit, relative energy 3.7 kcal/mol; a = 14.717 Å, b = 8.696 Å, c = 8.926 Å, β = 117.9 °
   Li: 4 O at 1.81–2.09 Å
   Bi: 8 O at 2.24–2.90 Å
   P: 4 O at 1.51–1.57 Å
   O: 1 P at 1.51–1.57 Å, 0 to 2 Li at 1.81–2.09 Å, 1 to 2 Bi at 2.24–2.90 Å
b) C2/c, 256.5 Å³ per formula unit, relative energy 18.8 kcal/mol; a = 17.921 Å, b = 7.538 Å, c = 17.525 Å, β = 119.9 °
   Li: 2 to 4 O at 1.85–2.25 Å
   Bi: 6 O at 2.16–2.77 Å
   P: 4 O at 1.51–1.58 Å
   O: 1 P at 1.51–1.58 Å, 0 to 2 Li at 1.85–2.25 Å, 0 to 2 Bi at 2.16–2.77 Å
c) C2, 238.8 Å³ per formula unit, relative energy 6.8 kcal/mol; a = 8.351 Å, b = 5.390 Å, c = 21.228 Å, β = 90.7 °
   Li: 4 to 5 O at 1.89–2.29 Å
   Bi: 6 O at 2.19–2.73 Å
   P: 4 O at 1.51–1.58 Å
   O: 1 P at 1.51–1.58 Å, 0 to 2 Bi at 2.19–2.73 Å, 0 to 3 Li at 1.89–2.29 Å
d) P2_1/c, 261.8 Å³ per formula unit, relative energy 0.0 kcal/mol; a = 8.866 Å, b = 8.874 Å, c = 15.572 Å, β = 121.3 °
   Li: 4 O at 1.87–1.98 Å
   Bi: 6 O at 2.12–2.80 Å
   P: 4 O at 1.52–1.57 Å
   O: 1 P at 1.52–1.57 Å, 0 to 2 Li at 1.87–1.98 Å, 0 to 2 Bi at 2.12–2.80 Å